# Crystal structures (computed, ±0.05 eV/atom)

### NaNdS2
Space group R-3m (No. 166), 12 atoms in the conventional cell
Cell: a = 4.081 Å, c = 19.717 Å
Na ×3 at 0.3333 0.6667 0.1667
Nd ×3 at 0.0000 0.0000 0.0000
S ×6 at 0.6667 0.3333 0.0781
Volume 94.8 Å³ per formula unit, formation energy −2.091 eV/atom
Same arrangement of atoms: NaErS2, Sr2HN, MgNiO2, NaNdSe2

### NaNd8Se12
Space group I-42d (No. 122), 84 atoms in the conventional cell
Cell: a = 8.796 Å, c = 26.473 Å
Na ×4 at 0.5000 0.5000 0.0000
Nd ×16 at 0.3703 0.7541 0.4597
Nd ×8 at 0.2500 0.1211 0.3750
Nd ×8 at 0.0000 0.5000 0.4164
Se ×16 at 0.4223 0.8258 0.0162
Se ×16 at 0.0739 0.8208 0.3970
Se ×16 at 0.6749 0.5732 0.4332
Volume 512.1 Å³ per formula unit, formation energy −2.184 eV/atom
Same arrangement of atoms: NaSm8Se12

### NaNdTl2
Space group Fm-3m (No. 225), 16 atoms in the conventional cell
Cell: a = 7.525 Å
Na ×4 at 0.0000 0.5000 0.0000
Nd ×4 at 0.5000 0.5000 0.0000
Tl ×8 at 0.7500 0.7500 0.2500
Volume 106.5 Å³ per formula unit, formation energy −0.363 eV/atom
Same arrangement of atoms: Mg2TmSc, PmLuZn2, CaGdHg2, TmLuTl2

### NaNi3
Space group Pm-3m (No. 221), 4 atoms in the conventional cell
Cell: a = 3.698 Å
Na ×1 at 0.5000 0.5000 0.5000
Ni ×3 at 0.5000 0.0000 0.0000
Volume 50.6 Å³ per formula unit, formation energy 0.541 eV/atom
Same arrangement of atoms: PaCo3, YSn3, VRh3, Ti3Ta

### Na3NiO3
Space group Pnnm (No. 58), 28 atoms in the conventional cell
Cell: a = 8.697 Å, b = 9.702 Å, c = 4.368 Å
Na ×4 at 0.1380 0.6515 0.0000
Na ×4 at 0.1098 0.3816 0.5000
Na ×4 at 0.1439 0.8441 0.5000
Ni ×4 at 0.1155 0.1020 0.0000
O ×4 at 0.1040 0.9141 0.0000
O ×4 at 0.1075 0.2837 0.0000
O ×4 at 0.1715 0.6043 0.5000
Volume 92.1 Å³ per formula unit, formation energy −1.402 eV/atom

### Na2Ni2O3
Space group P2_1/c (No. 14), 14 atoms in the conventional cell
Cell: a = 5.791 Å, b = 5.617 Å, c = 6.130 Å, β = 120.35 °
Na ×4 at 0.6338 0.6569 0.3963
Ni ×4 at 0.1550 0.8663 0.4153
O ×2 at 0.5000 0.5000 0.0000
O ×4 at 0.8449 0.0794 0.2611
Volume 86.0 Å³ per formula unit, formation energy −1.242 eV/atom

### NaNi2O3
Space group C2 (No. 5), 48 atoms in the conventional cell
Cell: a = 5.140 Å, b = 8.872 Å, c = 9.998 Å, β = 99.55 °
Na ×2 at 0.0000 0.5782 0.5000
Na ×2 at 0.5000 0.5856 0.0000
Na ×2 at 0.0000 0.9195 0.5000
Na ×2 at 0.5000 0.9247 0.0000
Ni ×4 at 0.2439 0.7481 0.7499
Ni ×4 at 0.7493 0.5859 0.7502
Ni ×4 at 0.7508 0.4120 0.2501
Ni ×2 at 0.0000 0.7511 0.0000
Ni ×2 at 0.5000 0.7486 0.5000
O ×4 at 0.8495 0.7486 0.6293
O ×4 at 0.3513 0.7597 0.1356
O ×4 at 0.3982 0.8977 0.6486
O ×4 at 0.9007 0.9018 0.1495
O ×4 at 0.8713 0.0900 0.6504
O ×4 at 0.8830 0.6023 0.1409
Volume 56.2 Å³ per formula unit, formation energy −1.320 eV/atom

### Na5Ni9O18
Space group P1 (No. 1), 32 atoms in the conventional cell
Cell: a = 5.724 Å, b = 7.445 Å, c = 8.568 Å, α = 100.52 °, β = 105.56 °, γ = 95.46 °
Na ×1 at 0.0035 0.3441 0.8716
Na ×1 at 0.9974 0.0033 0.9999
Na ×1 at 0.9941 0.6621 0.1276
Na ×1 at 0.0084 0.7050 0.4851
Na ×1 at 0.0009 0.2931 0.5142
Ni ×1 at 0.5022 0.8319 0.7271
Ni ×1 at 0.5047 0.4993 0.8323
Ni ×1 at 0.5013 0.1699 0.9416
Ni ×1 at 0.4967 0.8351 0.0606
Ni ×1 at 0.4912 0.5006 0.1643
Ni ×1 at 0.4981 0.1668 0.2748
Ni ×1 at 0.4976 0.8329 0.3932
Ni ×1 at 0.4983 0.4963 0.4976
Ni ×1 at 0.5092 0.1645 0.6093
O ×1 at 0.6962 0.3998 0.6644
O ×1 at 0.3283 0.2560 0.7549
O ×1 at 0.6877 0.0896 0.7993
O ×1 at 0.6832 0.7420 0.9258
O ×1 at 0.3188 0.9317 0.8870
O ×1 at 0.6882 0.4069 0.0051
O ×1 at 0.3082 0.6003 0.9953
O ×1 at 0.6740 0.0785 0.1234
O ×1 at 0.6729 0.7419 0.2445
O ×1 at 0.3090 0.2625 0.0738
O ×1 at 0.3209 0.9251 0.2092
O ×1 at 0.6708 0.4106 0.3445
O ×1 at 0.3030 0.5993 0.3331
O ×1 at 0.6883 0.0652 0.4726
O ×1 at 0.3311 0.2518 0.4280
O ×1 at 0.6735 0.7329 0.5626
O ×1 at 0.3237 0.9314 0.5331
O ×1 at 0.3188 0.5697 0.6444
Volume 341.8 Å³ per formula unit, formation energy −1.241 eV/atom